# Relaxed crystal structures (computed, ±5 kJ/mol per atom)

### Nd2CoSi3
Space group P-6m2 (No. 187), 6 atoms in the conventional cell
Cell: a = 4.022 Å, c = 8.337 Å
Nd ×2 at 0.6667 0.3333 0.7434; neighbours 9 Si at 3.08–3.16 Å, 3 Co at 3.08 Å, 8 Nd at 4.02–4.28 Å
Co ×1 at 0.0000 0.0000 0.5000; neighbours 3 Si at 2.32 Å, 6 Nd at 3.08 Å
Si ×1 at 0.0000 0.0000 0.0000; neighbours 3 Si at 2.32 Å, 6 Nd at 3.16 Å
Si ×1 at 0.3333 0.6667 0.5000; neighbours 3 Co at 2.32 Å, 6 Nd at 3.08 Å
Si ×1 at 0.3333 0.6667 0.0000; neighbours 3 Si at 2.32 Å, 6 Nd at 3.16 Å
Volume 116.8 Å³ per formula unit, formation energy -373 kJ/mol

---

### Nd3Co6Sn5
Space group Immm (No. 71), 28 atoms in the conventional cell
Cell: a = 4.319 Å, b = 9.752 Å, c = 12.466 Å
Nd ×2 at 0.0000 0.0000 0.5000; neighbours 8 Co at 2.99–3.62 Å, 8 Sn at 3.46 Å, 4 Nd at 3.93–4.32 Å
Nd ×4 at 0.5000 0.5000 0.3151; neighbours 8 Co at 3.03–3.72 Å, 8 Sn at 3.16–3.32 Å, 4 Nd at 3.93–4.61 Å
Co ×4 at 0.5000 0.7024 0.5000; neighbours 4 Co at 2.55 Å, 4 Sn at 2.58–2.93 Å, 4 Nd at 3.03–3.62 Å
Co ×8 at 0.0000 0.2744 0.6075; neighbours 3 Co at 2.55–2.68 Å, 4 Sn at 2.58–2.76 Å, 4 Nd at 2.99–3.72 Å
Sn ×8 at 0.0000 0.3401 0.8230; neighbours 4 Co at 2.58–2.76 Å, 3 Sn at 3.12–3.33 Å, 5 Nd at 3.17–3.46 Å
Sn ×2 at 0.0000 0.5000 0.5000; neighbours 8 Co at 2.58–2.93 Å, 4 Nd at 3.16 Å
Volume 262.5 Å³ per formula unit, formation energy -614 kJ/mol

---

### Nd6Co2Sn
Space group Immm (No. 71), 36 atoms in the conventional cell
Cell: a = 9.466 Å, b = 9.855 Å, c = 10.254 Å
Nd ×8 at 0.0000 0.7043 0.2357; neighbours 2 Co at 2.78–3.30 Å, 2 Sn at 3.15–3.38 Å, 12 Nd at 3.47–4.83 Å
Nd ×8 at 0.2858 0.6857 0.0000; neighbours 3 Co at 2.97–3.12 Å, 2 Sn at 3.27–3.70 Å, 10 Nd at 3.55–4.06 Å
Nd ×8 at 0.8110 0.0000 0.8230; neighbours 3 Co at 2.79–2.98 Å, 1 Sn at 3.46 Å, 10 Nd at 3.47–3.79 Å
Co ×4 at 0.5000 0.3426 0.5000; neighbours 8 Nd at 2.78–3.12 Å, 1 Co at 3.10 Å, 1 Sn at 3.38 Å
Co ×4 at 0.5000 0.5000 0.1136; neighbours 1 Co at 2.33 Å, 8 Nd at 2.79–3.30 Å
Sn ×2 at 0.5000 0.0000 0.0000; neighbours 12 Nd at 3.38–3.70 Å
Sn ×2 at 0.5000 0.0000 0.5000; neighbours 8 Nd at 3.15–3.27 Å, 2 Co at 3.38 Å
Volume 239.1 Å³ per formula unit, formation energy -263 kJ/mol

---

### Nd2CoSn4
Space group Amm2 (No. 38), 14 atoms in the conventional cell
Cell: a = 4.446 Å, b = 4.494 Å, c = 16.855 Å
Nd ×2 at 0.5000 0.0000 0.9071; neighbours 10 Sn at 3.22–3.37 Å, 1 Co at 3.45 Å, 6 Nd at 4.13–4.49 Å
Nd ×2 at 0.0000 0.5000 0.6136; neighbours 10 Sn at 3.30–3.65 Å, 4 Co at 3.50 Å, 6 Nd at 4.13–4.49 Å
Co ×2 at 0.5000 0.0000 0.7023; neighbours 5 Sn at 2.46–2.51 Å, 5 Nd at 3.45–3.50 Å
Sn ×2 at 0.5000 0.5000 0.7687; neighbours 2 Co at 2.51 Å, 4 Sn at 3.16 Å, 4 Nd at 3.24–3.43 Å
Sn ×2 at 0.0000 0.0000 0.7687; neighbours 2 Co at 2.49 Å, 4 Sn at 3.16 Å, 4 Nd at 3.22–3.45 Å
Sn ×2 at 0.5000 0.0000 0.5565; neighbours 1 Co at 2.46 Å, 2 Sn at 2.93 Å, 6 Nd at 3.30–3.37 Å
Sn ×2 at 0.0000 0.5000 0.9428; neighbours 2 Sn at 2.93 Å, 6 Nd at 3.22–3.65 Å
Volume 168.4 Å³ per formula unit, formation energy -471 kJ/mol